# Mixtures of solids and their lowest-energy products at 0 K (computed)

Cs2Te + SrTe: no products of lower energy found
PrF3 + Cd: no products of lower energy found

---

# Reactions of solids, 0 K

3 Cs2Te + 2 ScI3 → 6 CsI + Sc2Te3   -7.39 ± 0.5 eV
3 ZrF4 + Hf3N4 → Zr3N4 + 3 HfF4   -0.13 ± 0.8 eV
2 Na3N + Ga2S3 → 3 Na2S + 2 GaN   -11.59 ± 0.4 eV
3 CaSe + 2 GaF3 → 3 CaF2 + Ga2Se3   -4.62 ± 0.4 eV
3 BeSe + Y2Te3 → 3 BeTe + Y2Se3   0.40 ± 0.3 eV
3 ZnCl2 + 2 LuBr3 → 3 ZnBr2 + 2 LuCl3   -0.74 ± 0.12 eV
2 AlN + Gd2O3 → Al2O3 + 2 GdN   1.13 ± 0.3 eV
Sr3N2 + Ga2O3 → 3 SrO + 2 GaN   -6.82 ± 0.3 eV

---

Cs2Te + Ag2Se -> Cs2Se + Ag2Te
Formation energies (kJ/mol): Cs2Te -355; Ag2Se -41; Cs2Se -374; Ag2Te -33.
ΔE = 1×(-374) + 1×(-33) − 1×(-355) − 1×(-41) = -11 ± 17 kJ/mol

3 ZnO + 2 ScN -> Zn3N2 + Sc2O3
Formation energies (kJ/mol): ZnO -352.33; ScN -412.13; Zn3N2 -23.10; Sc2O3 -1922.51.
ΔE = 1×(-23.10) + 1×(-1922.51) − 3×(-352.33) − 2×(-412.13) ≈ -64 ± 30 kJ/mol

---

2 Cs2Te + ZrSe2 ⟶ 2 Cs2Se + ZrTe2
Formation energies (eV): Cs2Te -3.675; ZrSe2 -4.563; Cs2Se -3.876; ZrTe2 -3.079.
ΔE = 2×(-3.876) + 1×(-3.079) − 2×(-3.675) − 1×(-4.563) ≈ 1.08 ± 0.3 eV

2 KF + ZnS ⟶ K2S + ZnF2
Formation energies (eV): KF -5.89; ZnS -2.09; K2S -3.76; ZnF2 -8.01.
ΔE = 1×(-3.76) + 1×(-8.01) − 2×(-5.89) − 1×(-2.09) = 2.10 ± 0.14 eV

3 Cs2O + 2 GaF3 ⟶ 6 CsF + Ga2O3
Formation energies (eV): Cs2O -3.516; GaF3 -11.765; CsF -5.755; Ga2O3 -11.388.
ΔE = 6×(-5.755) + 1×(-11.388) − 3×(-3.516) − 2×(-11.765) ≈ -11.84 ± 0.3 eV

3 SrS + 2 GaBr3 ⟶ 3 SrBr2 + Ga2S3
Formation energies (eV): SrS -4.971; GaBr3 -3.870; SrBr2 -7.359; Ga2S3 -4.337.
ΔE = 3×(-7.359) + 1×(-4.337) − 3×(-4.971) − 2×(-3.870) ≈ -3.76 ± 0.3 eV

Na2S + CaTe ⟶ Na2Te + CaS
Formation energies (eV): Na2S -3.85; CaTe -3.79; Na2Te -3.33; CaS -4.93.
ΔE = 1×(-3.33) + 1×(-4.93) − 1×(-3.85) − 1×(-3.79) = -0.62 ± 0.15 eV

Na2S + ZnTe ⟶ Na2Te + ZnS
Formation energies (eV): Na2S -3.85; ZnTe -1.21; Na2Te -3.33; ZnS -2.09.
ΔE = 1×(-3.33) + 1×(-2.09) − 1×(-3.85) − 1×(-1.21) = -0.36 ± 0.15 eV

---

# Crystal structures of Cs4MgTi2S6 (±8 kJ/mol)

A) Cm, 386.3 Å³ per formula unit, relative energy 21.2 kJ/mol
   Cs: 6 to 7 S at 3.34–4.32 Å
   Mg: 4 S at 2.37–2.44 Å
   Ti: 5 S at 2.32–2.75 Å
   S: 1 to 2 Ti at 2.32–2.75 Å, 4 to 5 Cs at 3.34–4.32 Å, 0 to 1 Mg at 2.37–2.44 Å

B) P1, 362.4 Å³ per formula unit, relative energy 0.0 kJ/mol
   Cs: 7 to 8 S at 3.24–4.24 Å
   Mg: 4 S at 2.44–2.51 Å
   Ti: 5 S at 2.27–2.70 Å
   S: 1 to 2 Ti at 2.27–2.70 Å, 4 to 6 Cs at 3.24–4.24 Å, 0 to 1 Mg at 2.44–2.51 Å

C) P1, 396.6 Å³ per formula unit, relative energy 39.7 kJ/mol
   Cs: 6 to 8 S at 3.15–4.45 Å
   Mg: 4 S at 2.41–2.59 Å
   Ti: 5 S at 2.34–2.73 Å
   S: 1 to 2 Ti at 2.34–2.73 Å, 4 to 6 Cs at 3.15–4.45 Å, 0 to 1 Mg at 2.41–2.59 Å

---

# Crystal structures of Cs2NaTiF6 (±7 meV/atom)

1) P1, 169.4 Å³ per formula unit, relative energy 0 meV/atom
   Cs: 12 F at 3.04–3.38 Å
   Na: 6 F at 2.21–2.42 Å
   Ti: 6 F at 1.92–2.01 Å
   F: 1 Ti at 1.92–2.01 Å, 1 Na at 2.21–2.42 Å, 4 Cs at 3.04–3.38 Å

2) P-1, 171.8 Å³ per formula unit, relative energy 4 meV/atom
   Cs: 12 F at 3.07–3.42 Å
   Na: 6 F at 2.20–2.42 Å
   Ti: 6 F at 1.92–2.00 Å
   F: 1 Ti at 1.92–2.00 Å, 1 Na at 2.20–2.42 Å, 4 Cs at 3.07–3.42 Å